# Median bond lengths in relaxed crystals (computed)

bond: Sc–O, Y–O, La–O
neighbours: 4, 4, 4
average length, median (Å): 1.98, 2.16, 2.29
average length, middle 80% (Å): 1.94–2.07, 2.13–2.25, 2.23–2.37
crystals: 20, 33, 9
example: Cs3ScO3, K6YO4, Na5LaO4